Median bond lengths in relaxed crystals (calculated, machine-learned potential)

- As–F: neighbours 3, average length, median 1.73 Å, average length, middle 80% 1.72–1.79 Å, crystals 20, example CoAs4F18
- As–F: neighbours 4, average length, median 1.83 Å, average length, middle 80% 1.73–1.87 Å, crystals 5, example KAs2F7
- As–F: neighbours 5, average length, median 1.68 Å, average length, middle 80% 1.68–1.69 Å, crystals 6, example NiAs3NF18
- As–F: neighbours 6, average length, median 1.73 Å, average length, middle 80% 1.72–2.03 Å, crystals 232, example BaBAsF10

* * *

Mixtures of solids and their lowest-energy products at 0 K

AsF3 + EuF3: no products of lower energy found
Al2Te3 + Dy2Te3: no products of lower energy found
EuN + Er → Eu + ErN   -1.45 ± 0.3 eV
LiF + Co: no products of lower energy found
4 TlI + HgI2 → Tl4HgI6   -0.17 ± 0.08 eV
Cs2Te + Ag: no products of lower energy found
HoBr3 + In: no products of lower energy found
Al2S3 + 2 Pm → 2 Al + Pm2S3   -5.19 ± 0.2 eV
3 PtCl2 + 2 Er → 3 Pt + 2 ErCl3   -15.98 ± 0.2 eV
OsCl4 + RuCl3: no products of lower energy found

* * *

Crystal structures of NaAsF6 (±7 meV/atom)

a) R-3, 106.8 Å³ per formula unit, relative energy 0 meV/atom
   Na: 6 F at 2.28 Å
   As: 6 F at 1.72 Å
   F: 1 As at 1.72 Å, 1 Na at 2.28 Å
b) Fm-3m, 126.0 Å³ per formula unit, relative energy 10 meV/atom
   Na: 6 F at 2.26 Å
   As: 6 F at 1.72 Å
   F: 1 As at 1.72 Å, 1 Na at 2.26 Å

* * *

Isostructural EAsF6, E = K, Rb and Cs, R-3 (No. 148) (±3 kJ/mol per atom)

| compound | a (Å) | c (Å) | volume per formula unit (Å³) | E–F distance (Å) | energy of formation (kJ/mol) |
| --- | --- | --- | --- | --- | --- |
| KAsF6 | 7.236 | 7.120 | 107.6 | 2.83 | -2038 |
| RbAsF6 | 7.385 | 7.406 | 116.6 | 2.93 | -2047 |
| CsAsF6 | 7.615 | 7.829 | 131.0 | 3.08 | -2058 |